# Lowest-energy products of mixtures of solids, 0 K (computed)

B2O3 + Np2O5: no products of lower energy found
PdS + Y2S3: no products of lower energy found
AsBr3 + 3 Cu -> As + 3 CuBr   -108 ± 13 kJ/mol
5 CeF4 + 2 Nb -> 5 CeF3 + Nb2F5   -951 ± 50 kJ/mol
PrI3 + HgI2: no products of lower energy found
ZnI2 + GeI2: no products of lower energy found
YF3 + TaF5: no products of lower energy found
2 Tl2O + Tc -> 4 Tl + TcO2   -123 ± 13 kJ/mol
NaCl + W: no products of lower energy found
3 LiF + CrF3 -> Li3CrF6   -28 ± 7 kJ/mol

* * *

# Solid-state reactions, energies at 0 K

2 B2O3 + Dy2O3 = Dy2B4O9   -1.98 ± 0.2 eV
Ta3N5 + 7 Li3N = 3 Li7TaN4   -10.76 ± 1.2 eV
5 P2O5 + Tm2O3 = 2 TmP5O14   -8.08 ± 0.7 eV

* * *

# Lowest-energy products of mixtures of solids, 0 K

5 B2O3 + 10 Er -> 2 ErB4 + 3 Er2O3 + 2 ErBO3
Formation energies (kcal/mol): B2O3 −309.5; Er 0.0; ErB4 −72.3; Er2O3 −454.0; ErBO3 −401.5.
ΔE = 2×(−72.3) + 3×(−454.0) + 2×(−401.5) − 5×(−309.5) − 10×(0.0) ≈ −762 ± 16 kcal/mol

WBr6 + 2 Sm -> W + 2 SmBr3
Formation energies (kcal/mol): WBr6 −71; Sm 0; W 0; SmBr3 −198.
ΔE = 1×(0) + 2×(−198) − 1×(−71) − 2×(0) = −325 ± 4 kcal/mol

RbF + Rh: no products of lower energy found

* * *

# Bond lengths by coordination number

bond     neighbours  average length, median (Å)  average length, middle 80% (Å)  crystals  example
B(II)–O  3           1.37                        1.36–1.48                       4         Mg3BO4

* * *

# Lowest-energy products of mixtures of solids, 0 K

B2O3 + Co: no products of lower energy found
SbI3 + TlI: no products of lower energy found
CaTe + Er: no products of lower energy found

* * *

B2O3 + V2O5: no products of lower energy found
SrF2 + Be: no products of lower energy found

* * *

# Solid-state reactions, energies at 0 K

2 B2O3 + Na2O → Na2B4O7   -3.45 ± 0.2 eV
Ca3N2 + 2 CrN → Ca3Cr2N4   -0.65 ± 0.3 eV
BaI2 + SrI2 → BaSrI4   0.22 ± 0.04 eV
SiO2 + 3 BaO → Ba3SiO5   -2.79 ± 0.15 eV
3 CsF + TiF4 → Cs3TiF7   -2.45 ± 0.08 eV
PtF4 + LuF3 → LuPtF7   -0.71 ± 0.07 eV

* * *

# Lowest-energy products of mixtures of solids, 0 K

8 B2O3 + 8 U ⟶ 2 B6O + 7 UO2 + UB4O8   -2021 ± 80 kJ/mol
BiI3 + 3 Na ⟶ Bi + 3 NaI   -717 ± 13 kJ/mol
AcBr3 + TaBr5: no products of lower energy found